Crystal structure (calculated, ±1.2 kcal/mol per atom)

### Gd3PbC
Space group Pmmm (No. 47), 5 atoms in the conventional cell
Cell: a = 3.602 Å, b = 4.921 Å, c = 6.786 Å
Gd ×2; neighbours 2 C at 2.47 Å, 8 Gd at 3.39–3.60 Å, 4 Pb at 3.49 Å
Gd ×1; neighbours 2 C at 2.46 Å, 2 Pb at 3.39 Å, 10 Gd at 3.49–3.60 Å
Pb ×1; neighbours 10 Gd at 3.39–3.49 Å, 2 Pb at 3.60 Å
C ×1; neighbours 6 Gd at 2.46 Å
Volume 120.3 Å³ per formula unit, formation energy -63 kcal/mol

* * *

Crystal structure (±0.03 eV per atom)

### Li6MnV3P6O24
Space group P1 (No. 1), 80 atoms in the conventional cell
Cell: a = 9.606 Å, b = 9.652 Å, c = 9.712 Å, α = 85.61 °, β = 86.63 °, γ = 86.85 °
Li: neighbours 3 to 4 O at 1.82–2.44 Å
Mn: neighbours 6 O at 1.89–2.27 Å
V: neighbours 6 O at 1.87–2.07 Å, 1 to 2 V at 2.78–2.87 Å
P: neighbours 4 O at 1.49–1.59 Å
O: neighbours 1 P at 1.49–1.59 Å, 0 to 1 Mn at 1.89–2.27 Å, 0 to 3 Li at 1.82–2.44 Å, 0 to 2 V at 1.87–2.07 Å
Volume 447.6 Å³ per formula unit, formation energy -102.85 eV per formula unit